## Relaxed crystal structures (calculated, machine-learned potential, ±5 kJ/mol per atom)

Li2NiTiO4
Space group P2/m (No. 10), 8 atoms in the conventional cell
Cell: a = 5.025 Å, b = 2.937 Å, c = 5.052 Å, β = 108.74 °
Li ×1 at 0.5000 0.0000 0.0000; neighbours 6 O at 2.17 Å
Li ×1 at 0.0000 0.5000 0.0000; neighbours 6 O at 2.04–2.11 Å
Ti ×1 at 0.0000 0.0000 0.5000; neighbours 6 O at 1.93–1.99 Å
Ni ×1 at 0.5000 0.5000 0.5000; neighbours 6 O at 2.05 Å
O ×2 at 0.2418 0.0000 0.2713; neighbours 1 Ti at 1.93 Å, 2 Ni at 2.05 Å, 3 Li at 2.11–2.17 Å
O ×2 at 0.7736 0.5000 0.2698; neighbours 2 Ti at 1.99 Å, 3 Li at 2.04–2.17 Å, 1 Ni at 2.07 Å
Volume 70.6 Å³ per formula unit, formation energy -1892 kJ/mol

---

LiMn2B2O6
Space group P1 (No. 1), 11 atoms in the conventional cell
Cell: a = 5.037 Å, b = 5.163 Å, c = 5.719 Å, α = 91.96 °, β = 112.02 °, γ = 119.06 °
Li ×1 at 0.4454 0.3953 0.6544; neighbours 4 O at 1.89–1.99 Å
Mn ×1 at 0.8244 0.2267 0.2435; neighbours 5 O at 2.04–2.24 Å
Mn ×1 at 0.1558 0.7670 0.7473; neighbours 5 O at 1.89–2.04 Å
B ×1 at 0.1816 0.9063 0.2573; neighbours 3 O at 1.34–1.40 Å
B ×1 at 0.8196 0.0906 0.7482; neighbours 3 O at 1.36–1.40 Å
O ×1 at 0.0346 0.6913 0.3812; neighbours 1 B at 1.39 Å, 2 Mn at 1.91–2.07 Å
O ×1 at 0.3197 0.8329 0.1132; neighbours 1 B at 1.40 Å, 2 Mn at 1.89–2.15 Å
O ×1 at 0.2207 0.1825 0.2920; neighbours 1 B at 1.34 Å, 1 Li at 1.91 Å, 1 Mn at 2.04 Å
O ×1 at 0.7866 0.8121 0.7285; neighbours 1 B at 1.36 Å, 1 Li at 1.89 Å, 1 Mn at 1.95 Å
O ×1 at 0.6078 0.1360 0.8226; neighbours 1 B at 1.40 Å, 1 Li at 1.99 Å, 2 Mn at 2.00–2.16 Å
O ×1 at 0.0384 0.3253 0.6803; neighbours 1 B at 1.37 Å, 1 Li at 1.97 Å, 2 Mn at 2.04–2.24 Å
Volume 116.2 Å³ per formula unit, formation energy -2520 kJ/mol

---

CrMo2S4
Space group C2/c (No. 15), 56 atoms in the conventional cell
Cell: a = 11.836 Å, b = 6.502 Å, c = 12.876 Å, β = 113.58 °
Cr ×8 at 0.2596 0.1242 0.7517; neighbours 6 S at 2.45–2.48 Å
Mo ×8 at 0.4013 0.6009 0.0065; neighbours 6 S at 2.36–2.57 Å, 2 Mo at 2.74–2.83 Å
Mo ×8 at 0.5898 0.8512 0.9917; neighbours 6 S at 2.36–2.58 Å, 1 Mo at 2.83 Å
S ×8 at 0.4650 0.6191 0.8523; neighbours 3 Mo at 2.36–2.39 Å, 1 Cr at 2.45 Å
S ×8 at 0.7523 0.1207 0.1062; neighbours 2 Cr at 2.47 Å, 3 Mo at 2.56–2.58 Å
S ×8 at 0.7639 0.6320 0.1126; neighbours 2 Cr at 2.46 Å, 3 Mo at 2.46–2.58 Å
S ×8 at 0.4851 0.1286 0.8641; neighbours 3 Mo at 2.36–2.43 Å, 1 Cr at 2.48 Å
Volume 113.5 Å³ per formula unit, formation energy -563 kJ/mol

---

Ba9In4S10F10
Space group Pnma (No. 62), 132 atoms in the conventional cell
Cell: a = 12.494 Å, b = 19.027 Å, c = 12.520 Å
Ba ×8 at 0.3709 0.0758 0.7388; neighbours 5 F at 2.63–2.81 Å, 5 S at 3.25–3.98 Å
Ba ×8 at 0.1182 0.0770 0.9941; neighbours 5 F at 2.59–2.83 Å, 4 S at 3.25–3.62 Å
Ba ×8 at 0.1201 0.9252 0.7417; neighbours 4 F at 2.60–2.66 Å, 4 S at 3.27–3.46 Å
Ba ×8 at 0.6274 0.0751 0.0100; neighbours 4 F at 2.59–2.68 Å, 4 S at 3.28–3.34 Å
Ba ×4 at 0.8844 0.2500 0.0011; neighbours 2 F at 2.52 Å, 4 S at 3.03–3.07 Å
In ×4 at 0.1822 0.2500 0.8077; neighbours 4 S at 2.42–2.47 Å
In ×4 at 0.0842 0.2500 0.2897; neighbours 4 S at 2.40–2.55 Å
In ×4 at 0.3099 0.2500 0.0747; neighbours 4 S at 2.43–2.45 Å
In ×4 at 0.4967 0.2500 0.8867; neighbours 6 S at 2.46–2.83 Å
S ×4 at 0.3648 0.2500 0.7402; neighbours 2 In at 2.43–2.46 Å, 3 Ba at 3.03–3.32 Å
S ×8 at 0.1070 0.1446 0.7292; neighbours 2 In at 2.42–2.83 Å, 4 Ba at 3.25–3.56 Å
S ×8 at 0.3876 0.1463 0.9879; neighbours 2 In at 2.45–2.71 Å, 4 Ba at 3.30–3.62 Å
S ×8 at 0.1339 0.1331 0.2384; neighbours 1 In at 2.40 Å, 5 Ba at 3.25–3.98 Å
S ×4 at 0.1424 0.2500 0.4810; neighbours 2 In at 2.46–2.50 Å, 3 Ba at 3.03–3.34 Å
S ×4 at 0.1301 0.2500 0.9978; neighbours 2 In at 2.44–2.47 Å, 3 Ba at 3.07–3.30 Å
S ×4 at 0.3847 0.2500 0.2536; neighbours 2 In at 2.43–2.55 Å, 3 Ba at 3.07–3.34 Å
F ×8 at 0.9024 0.1194 0.9733; neighbours 3 Ba at 2.52–2.83 Å
F ×8 at 0.5015 0.9962 0.1229; neighbours 4 Ba at 2.59–2.72 Å
F ×8 at 0.5016 0.9967 0.6262; neighbours 4 Ba at 2.59–2.63 Å
F ×8 at 0.7475 0.9991 0.8857; neighbours 4 Ba at 2.60–2.68 Å
F ×8 at 0.2432 0.0016 0.8684; neighbours 4 Ba at 2.64–2.68 Å
Volume 744.0 Å³ per formula unit, formation energy -8789 kJ/mol

---

ScCoC2
Space group P4/nmm (No. 129), 8 atoms in the conventional cell, origin choice 2
Cell: a = 3.349 Å, c = 7.189 Å
Sc ×2 at 0.7500 0.7500 0.6542; neighbours 9 C at 2.19–2.74 Å, 4 Co at 3.00 Å, 8 Sc at 3.24–3.35 Å
Co ×2 at 0.7500 0.2500 0.0000; neighbours 4 C at 2.00 Å, 8 Co at 2.37–3.35 Å, 4 Sc at 3.00 Å
C ×2 at 0.2500 0.2500 0.8467; neighbours 1 C at 1.41 Å, 4 Co at 2.00 Å, 4 Sc at 2.74 Å
C ×2 at 0.7500 0.7500 0.3491; neighbours 1 C at 1.41 Å, 5 Sc at 2.19–2.37 Å
Volume 40.3 Å³ per formula unit, formation energy -143 kJ/mol

---

NdH24C4N8I3O8
Space group P2/c (No. 13), 96 atoms in the conventional cell
Cell: a = 7.884 Å, b = 10.323 Å, c = 15.007 Å, β = 109.48 °
Nd ×2 at 0.5000 0.1498 0.7500; neighbours 8 O at 2.33–2.51 Å
H ×4 at 0.1149 0.3629 0.5084; neighbours 1 N at 1.01 Å
H ×4 at 0.1863 0.5083 0.4767; neighbours 1 N at 1.01 Å
H ×4 at 0.5943 0.5088 0.6657; neighbours 1 N at 1.01 Å
H ×4 at 0.4385 0.6031 0.5804; neighbours 1 N at 1.01 Å
H ×4 at 0.2188 0.8920 0.7264; neighbours 1 N at 1.01 Å
H ×4 at 0.1761 0.7639 0.7914; neighbours 1 N at 1.01 Å
H ×4 at 0.4373 0.8990 0.0104; neighbours 1 N at 1.01 Å
H ×4 at 0.2884 0.7766 0.9557; neighbours 1 N at 1.01 Å
H ×4 at 0.1635 0.3155 0.7455; neighbours 1 O at 0.97 Å
H ×4 at 0.1973 0.2182 0.8275; neighbours 1 O at 0.97 Å
H ×4 at 0.1163 0.0907 0.6189; neighbours 1 O at 0.97 Å
H ×4 at 0.2247 0.9846 0.5879; neighbours 1 O at 0.97 Å
C ×4 at 0.3648 0.4154 0.5895; neighbours 1 O at 1.26 Å, 2 N at 1.34 Å
C ×4 at 0.3409 0.9093 0.8671; neighbours 1 O at 1.26 Å, 2 N at 1.34 Å
I ×2 at 0.0000 0.5349 0.7500
I ×4 at 0.8390 0.7805 0.0116
N ×4 at 0.2184 0.4231 0.5114; neighbours 2 H at 1.01 Å, 1 C at 1.35 Å
N ×4 at 0.4768 0.5166 0.6121; neighbours 2 H at 1.01 Å, 1 C at 1.34 Å
N ×4 at 0.2429 0.8466 0.7889; neighbours 2 H at 1.01 Å, 1 C at 1.34 Å
N ×4 at 0.3483 0.8613 0.9510; neighbours 2 H at 1.01 Å, 1 C at 1.34 Å
O ×4 at 0.3973 0.3124 0.6366; neighbours 1 C at 1.26 Å, 1 Nd at 2.33 Å
O ×4 at 0.4253 0.0117 0.8620; neighbours 1 C at 1.26 Å, 1 Nd at 2.42 Å
O ×4 at 0.2163 0.2314 0.7672; neighbours 2 H at 0.97 Å, 1 Nd at 2.48 Å
O ×4 at 0.2258 0.0393 0.6408; neighbours 2 H at 0.97 Å, 1 Nd at 2.51 Å
Volume 575.7 Å³ per formula unit, formation energy -3688 kJ/mol